## Lowest-energy products of mixtures of solids, 0 K (calculated, machine-learned potential)

3 MnO2 + 2 Pb → Mn3O4 + 2 PbO   -261 ± 20 kJ/mol
Gd2S3 + HgS: no products of lower energy found
XeF6 + 2 Er → Xe + 2 ErF3   -3079 ± 17 kJ/mol
SbCl3 + AcCl3: no products of lower energy found
Ac2O3 + Os: no products of lower energy found
Pm2O3 + In: no products of lower energy found


CdF2 + PtF4 = CdPtF6   -18 ± 1.3 kcal/mol
FeBr3 + Sm = Fe + SmBr3   -138 ± 2 kcal/mol
TmCl3 + 3 Rb = Tm + 3 RbCl   -73 ± 3 kcal/mol
5 TiTe2 + 15 Cs2Te = 6 Cs5Te3 + Ti2Te3 + Ti3Te4   -25 ± 30 kcal/mol
AuBr3 + Ru = Au + RuBr3   -24 ± 2 kcal/mol
US3 + Ac2S3: no products of lower energy found